## ZrSn polymorphs (calculated, from a machine-learned potential, ±1.3 kJ/mol)

1) Pmmn, 45.7 Å³ per formula unit, energy above the lowest 36.1 kJ/mol; a = 5.215 Å, b = 12.806 Å, c = 5.472 Å; origin choice 2
   Zr (0.750, 0.866, 0.840): 7 Sn at 2.97–3.21 Å, 5 Zr at 2.98–3.33 Å
   Zr (0.750, 0.991, 0.339): 6 Sn at 2.99–3.34 Å, 6 Zr at 3.16–3.33 Å
   Sn (0.750, 0.750, 0.337): 6 Zr at 3.08–3.13 Å, 6 Sn at 3.38–3.39 Å
   Sn (0.750, 0.098, 0.829): 7 Zr at 2.97–3.21 Å, 3 Sn at 3.09–3.38 Å
   Sn (0.750, 0.250, 0.267): 6 Zr at 3.06–3.34 Å, 4 Sn at 3.09–3.39 Å
2) P2_1/m, 45.9 Å³ per formula unit, energy above the lowest 31.8 kJ/mol; a = 7.711 Å, b = 4.529 Å, c = 8.469 Å, β = 111.3 °
   Zr (0.349, 0.750, 0.470): 6 Sn at 2.96–3.35 Å, 6 Zr at 3.16–3.57 Å
   Zr (0.015, 0.250, 0.871): 7 Sn at 2.97–3.19 Å, 7 Zr at 3.08–4.37 Å
   Zr (0.965, 0.250, 0.369): 5 Sn at 3.01–3.13 Å, 9 Zr at 3.08–4.37 Å
   Sn (0.320, 0.750, 0.992): 5 Sn at 3.04–3.36 Å, 4 Zr at 3.05–3.19 Å
   Sn (0.726, 0.750, 0.770): 7 Zr at 2.96–3.09 Å, 2 Sn at 3.14 Å
   Sn (0.680, 0.750, 0.301): 7 Zr at 3.04–3.35 Å, 3 Sn at 3.04–3.36 Å
3) Pbcm, 44.9 Å³ per formula unit, energy above the lowest 42.8 kJ/mol; a = 6.756 Å, b = 15.317 Å, c = 5.212 Å
   Zr (0.884, 0.346, 0.250): 7 Sn at 2.99–3.41 Å, 7 Zr at 3.17–3.92 Å
   Zr (0.364, 0.339, 0.250): 7 Sn at 2.95–3.56 Å, 7 Zr at 3.12–3.78 Å
   Zr (0.620, 0.330, 0.750): 6 Sn at 2.98–3.70 Å, 8 Zr at 3.12–3.58 Å
   Sn (0.874, 0.490, 0.750): 5 Zr at 2.98–3.41 Å, 7 Sn at 3.08–3.42 Å
   Sn (0.380, 0.498, 0.750): 7 Zr at 2.99–3.70 Å, 7 Sn at 3.07–3.42 Å
   Sn (0.119, 0.320, 0.750): 8 Zr at 2.95–3.39 Å, 4 Sn at 3.08–3.38 Å
4) C2/m, 43.9 Å³ per formula unit, energy above the lowest 0.0 kJ/mol; a = 5.018 Å, b = 4.165 Å, c = 4.203 Å, β = 90.4 °
   Zr (0.500, 0.500, 0.500): 8 Sn at 2.96–3.28 Å, 8 Zr at 3.26–4.20 Å
   Sn (0.000, 0.500, 0.000): 8 Zr at 2.96–3.28 Å, 4 Sn at 3.26 Å


## ZrTe polymorphs

a) P6_3/mmc, 46.9 Å³ per formula unit, energy above the lowest 14.1 kJ/mol; a = 3.719 Å, c = 7.826 Å
   Zr (0.000, 0.000, 0.000): 6 Te at 2.90 Å, 8 Zr at 3.72–3.91 Å
   Te (0.333, 0.667, 0.250): 6 Zr at 2.90 Å

b) P6_3/mmc, 47.6 Å³ per formula unit, energy above the lowest 56.7 kJ/mol; a = 3.713 Å, c = 7.978 Å
   Zr (0.333, 0.667, 0.250): 6 Te at 2.93 Å, 6 Zr at 3.71 Å
   Te (0.000, 0.000, 0.000): 6 Zr at 2.93 Å

c) P-6m2, 47.0 Å³ per formula unit, energy above the lowest 0.0 kJ/mol; a = 3.750 Å, c = 3.858 Å
   Zr (0.333, 0.667, 0.500): 6 Te at 2.90 Å, 8 Zr at 3.75–3.86 Å
   Te (0.667, 0.333, 0.000): 6 Zr at 2.90 Å